ABO3, A = Sc, V, Cr and Fe, space group R-3c (No. 167) (calculated, from a machine-learned potential, ±0.7 kcal/mol per atom)

compound,a (Å),c (Å),volume per formula unit (Å³),formation energy from the elements (kcal/mol)
ScBO3,4.748,15.239,49.6,-394
VBO3,4.606,14.460,44.3,-309
CrBO3,4.566,14.186,42.7,-295
FeBO3,4.610,14.390,44.1,-256

* * *

Bi12XO20, X = P, As and Sb, space group I23 (No. 197) (±0.03 eV per atom)

compound   a (Å)   X–O distance (Å)  formation energy (eV per formula unit)
Bi12PO20   10.103  1.55              -44.37
Bi12AsO20  10.152  1.69              -40.55
Bi12SbO20  10.194  1.97              -39.40

* * *

AlZN2, Z = V, Cr, Fe and Co, space group Pna2_1 (No. 33) (±5 kJ/mol per atom)

| compound | a (Å) | b (Å) | c (Å) | volume per formula unit (Å³) | Z–N distance (Å) | formation energy from the elements (kJ/mol) |
| --- | --- | --- | --- | --- | --- | --- |
| AlVN2 | 5.575 | 6.499 | 4.893 | 44.3 | 1.97 | -386 |
| AlCrN2 | 5.424 | 6.617 | 4.821 | 43.3 | 1.96 | -305 |
| AlFeN2 | 5.473 | 6.348 | 5.057 | 43.9 | 1.96 | -267 |
| AlCoN2 | 5.410 | 6.270 | 4.996 | 42.4 | 1.92 | -165 |

* * *

ZBiO3, Z = Ho, Er, Tm, Yb and Lu, space group R3c (No. 161) (±0.7 kcal/mol per atom)

- HoBiO3: a 6.065 Å, c 14.990 Å, volume per formula unit 79.6 Å³, formation energy from the elements -291 kcal/mol
- ErBiO3: a 6.048 Å, c 14.996 Å, volume per formula unit 79.2 Å³, formation energy from the elements -292 kcal/mol
- TmBiO3: a 6.030 Å, c 14.972 Å, volume per formula unit 78.6 Å³, formation energy from the elements -292 kcal/mol
- YbBiO3: a 6.003 Å, c 14.971 Å, volume per formula unit 77.9 Å³, formation energy from the elements -277 kcal/mol
- LuBiO3: a 5.978 Å, c 14.911 Å, volume per formula unit 76.9 Å³, formation energy from the elements -291 kcal/mol